Relaxed crystal structures (calculated, from a machine-learned potential, ±3 kJ/mol per atom)

### Li9Mn7O16
Space group P1 (No. 1), 32 atoms in the conventional cell
Cell: a = 4.996 Å, b = 5.942 Å, c = 9.891 Å, α = 102.67 °, β = 101.34 °, γ = 92.34 °
Li ×1 at 0.4835 0.7321 0.9945
Li ×1 at 0.2523 0.3725 0.7496
Li ×1 at 0.5120 0.2572 0.9923
Li ×1 at 0.2386 0.8884 0.7547
Li ×1 at 0.7589 0.1104 0.2441
Li ×1 at 0.7504 0.6321 0.2521
Li ×1 at 0.9958 0.5203 0.5117
Li ×1 at 0.0037 0.9986 0.5023
Li ×1 at 0.9901 0.5063 0.0010
Mn ×1 at 0.0003 0.0004 0.9995
Mn ×1 at 0.7422 0.6321 0.7563
Mn ×1 at 0.5074 0.2449 0.4987
Mn ×1 at 0.2529 0.8607 0.2449
Mn ×1 at 0.7507 0.1420 0.7569
Mn ×1 at 0.4998 0.7483 0.5005
Mn ×1 at 0.2527 0.3661 0.2442
O ×1 at 0.3568 0.0361 0.1207
O ×1 at 0.0896 0.7244 0.8828
O ×1 at 0.3600 0.5831 0.1431
O ×1 at 0.1051 0.1786 0.8775
O ×1 at 0.6099 0.4165 0.3717
O ×1 at 0.6076 0.9170 0.3712
O ×1 at 0.8517 0.8000 0.6232
O ×1 at 0.8619 0.3030 0.6244
O ×1 at 0.6197 0.4563 0.8705
O ×1 at 0.3962 0.0771 0.6260
O ×1 at 0.6452 0.9638 0.8817
O ×1 at 0.3874 0.5738 0.6225
O ×1 at 0.9041 0.8246 0.1279
O ×1 at 0.9087 0.2804 0.1190
O ×1 at 0.1622 0.1570 0.3613
O ×1 at 0.1426 0.6958 0.3731
Volume 279.8 Å³ per formula unit, formation energy -6739 kJ/mol

### Li7Mn8O20
Space group C2/m (No. 12), 140 atoms in the conventional cell
Cell: a = 9.895 Å, b = 5.686 Å, c = 23.670 Å, β = 97.68 °
Li ×4 at 0.4241 0.5000 0.7777
Li ×4 at 0.3735 0.5000 0.6278
Li ×4 at 0.2671 0.0000 0.8278
Li ×4 at 0.0226 0.5000 0.5717
Li ×4 at 0.3014 0.5000 0.3999
Li ×4 at 0.2030 0.0000 0.1003
Li ×4 at 0.3304 0.0000 0.9775
Mn ×4 at 0.0991 0.5000 0.8033
Mn ×8 at 0.1478 0.7532 0.7008
Mn ×4 at 0.3952 0.0000 0.7008
Mn ×4 at 0.2500 0.2500 0.5000
Mn ×2 at 0.5000 0.5000 0.5000
Mn ×8 at 0.4534 0.7493 0.0991
Mn ×2 at 0.5000 0.5000 0.0000
O ×4 at 0.0628 0.0000 0.6594
O ×8 at 0.2938 0.7672 0.6596
O ×8 at 0.0040 0.7225 0.7483
O ×4 at 0.2279 0.5000 0.7496
O ×8 at 0.1040 0.7703 0.5428
O ×4 at 0.0504 0.5000 0.6588
O ×4 at 0.2445 0.0000 0.7441
O ×4 at 0.3474 0.5000 0.5436
O ×4 at 0.1670 0.5000 0.4569
O ×4 at 0.0382 0.5000 0.1465
O ×8 at 0.3215 0.2303 0.1505
O ×4 at 0.3652 0.0000 0.0582
O ×4 at 0.0397 0.0000 0.1413
O ×8 at 0.0837 0.2296 0.0494
O ×4 at 0.3664 0.5000 0.0525
Volume 329.9 Å³ per formula unit, formation energy -6798 kJ/mol

Relaxed crystal structures (±0.7 kcal/mol per atom)

Li4Mn3O7
Space group C2/m (No. 12), 56 atoms in the conventional cell
Cell: a = 9.599 Å, b = 2.810 Å, c = 18.252 Å, β = 98.02 °
Li ×4; neighbours 6 O at 1.99–2.19 Å
Li ×4; neighbours 6 O at 1.99–2.32 Å
Li ×4; neighbours 6 O at 2.07–2.42 Å
Li ×2; neighbours 6 O at 2.08–2.25 Å
Li ×2; neighbours 6 O at 2.04–2.06 Å
Mn ×4; neighbours 6 O at 1.76–2.15 Å, 2 Mn at 2.81 Å
Mn ×4; neighbours 6 O at 1.92–2.32 Å, 2 Mn at 2.81 Å
Mn ×4; neighbours 6 O at 1.92–2.28 Å, 2 Mn at 2.81 Å
O ×4; neighbours 3 Mn at 1.94–2.16 Å, 3 Li at 2.09–2.13 Å
O ×4; neighbours 1 Mn at 1.76 Å, 5 Li at 1.99–2.06 Å
O ×4; neighbours 2 Mn at 1.89 Å, 4 Li at 1.99–2.19 Å
O ×4; neighbours 3 Mn at 1.92–2.15 Å, 3 Li at 2.10–2.42 Å
O ×4; neighbours 3 Mn at 1.92–2.32 Å, 3 Li at 2.07–2.25 Å
O ×4; neighbours 3 Mn at 1.92–2.28 Å, 3 Li at 2.08–2.20 Å
O ×4; neighbours 3 Mn at 1.92–2.25 Å, 3 Li at 2.07–2.32 Å
Volume 121.9 Å³ per formula unit, formation energy -702 kcal/mol

---

Li9Mn21O40
Space group P1 (No. 1), 70 atoms in the conventional cell
Cell: a = 8.078 Å, b = 10.105 Å, c = 10.152 Å, α = 80.90 °, β = 66.70 °, γ = 66.49 °
Li: neighbours 4 O at 1.90–2.08 Å
Mn: neighbours 4 to 6 O at 1.85–2.15 Å
O: neighbours 3 to 4 Mn at 1.85–2.15 Å, 0 to 1 Li at 1.90–2.08 Å
Volume 697.9 Å³ per formula unit, formation energy -3357 kcal/mol

---

Li9Mn7O16
Space group P2/m (No. 10), 32 atoms in the conventional cell
Cell: a = 5.709 Å, b = 2.806 Å, c = 17.482 Å, β = 90.44 °
Li ×2; neighbours 6 O at 2.04–2.36 Å
Li ×1; neighbours 6 O at 2.08–2.26 Å
Li ×2; neighbours 5 O at 2.07–2.17 Å
Li ×2; neighbours 6 O at 2.02–2.40 Å
Li ×1; neighbours 6 O at 2.02 Å
Li ×1; neighbours 6 O at 2.00–2.09 Å
Mn ×2; neighbours 6 O at 1.76–2.14 Å, 2 Mn at 2.81 Å
Mn ×2; neighbours 6 O at 1.92–2.31 Å, 2 Mn at 2.81 Å
Mn ×1; neighbours 6 O at 1.92–2.27 Å, 2 Mn at 2.81 Å
Mn ×2; neighbours 6 O at 1.92–2.31 Å, 2 Mn at 2.81 Å
O ×2; neighbours 2 Mn at 1.90 Å, 4 Li at 2.04–2.09 Å
O ×2; neighbours 3 Mn at 1.93–2.31 Å, 3 Li at 2.07–2.26 Å
O ×2; neighbours 3 Mn at 1.92–2.27 Å, 3 Li at 2.09–2.36 Å
O ×2; neighbours 3 Mn at 1.93–2.14 Å, 2 Li at 2.09 Å
O ×2; neighbours 3 Mn at 1.92–2.31 Å, 3 Li at 2.08–2.17 Å
O ×2; neighbours 3 Mn at 1.92–2.22 Å, 3 Li at 2.08–2.40 Å
O ×2; neighbours 3 Mn at 1.93–2.15 Å, 3 Li at 2.03–2.12 Å
O ×2; neighbours 1 Mn at 1.76 Å, 5 Li at 2.00–2.02 Å
Volume 280.0 Å³ per formula unit, formation energy -1606 kcal/mol

---

Li5MnO4
Space group Pmn2_1 (No. 31), 20 atoms in the conventional cell
Cell: a = 7.215 Å, b = 5.055 Å, c = 4.952 Å
Li ×2; neighbours 4 O at 1.92–2.06 Å
Li ×4; neighbours 4 O at 1.91–2.48 Å
Li ×4; neighbours 4 O at 1.91–2.43 Å
Mn ×2; neighbours 4 O at 1.87–1.89 Å
O ×2; neighbours 1 Mn at 1.88 Å, 5 Li at 1.92–2.43 Å
O ×2; neighbours 1 Mn at 1.87 Å, 5 Li at 1.93–2.48 Å
O ×4; neighbours 1 Mn at 1.89 Å, 5 Li at 1.91–2.02 Å
Volume 90.3 Å³ per formula unit, formation energy -472 kcal/mol

---

Li8Mn5O10
Space group P1 (No. 1), 23 atoms in the conventional cell
Cell: a = 5.118 Å, b = 5.364 Å, c = 8.264 Å, α = 106.34 °, β = 92.00 °, γ = 91.90 °
Li ×1; neighbours 4 O at 1.95–2.01 Å
Li ×1; neighbours 4 O at 1.93–2.10 Å
Li ×1; neighbours 4 O at 1.79–1.91 Å
Li ×1; neighbours 4 O at 1.93–2.00 Å
Li ×1; neighbours 4 O at 1.85–1.92 Å
Li ×1; neighbours 3 O at 1.87–1.99 Å
Li ×1; neighbours 4 O at 1.84–2.11 Å
Li ×1; neighbours 4 O at 1.91–2.00 Å
Mn ×1; neighbours 6 O at 1.93–2.55 Å
Mn ×1; neighbours 6 O at 2.06–2.37 Å
Mn ×1; neighbours 6 O at 2.09–2.55 Å
Mn ×1; neighbours 6 O at 2.17–2.26 Å
Mn ×1; neighbours 6 O at 1.93–2.47 Å
O ×1; neighbours 3 Li at 1.84–1.95 Å, 3 Mn at 1.99–2.21 Å
O ×1; neighbours 3 Li at 1.91–2.00 Å, 3 Mn at 1.95–2.30 Å
O ×1; neighbours 2 Li at 1.79–1.93 Å, 3 Mn at 1.93–2.26 Å
O ×1; neighbours 4 Li at 1.91–2.10 Å, 3 Mn at 1.99–2.55 Å
O ×1; neighbours 3 Li at 1.87–1.94 Å, 3 Mn at 1.95–2.37 Å
O ×1; neighbours 3 Li at 1.85–1.98 Å, 3 Mn at 1.93–2.55 Å
O ×1; neighbours 4 Li at 1.89–2.11 Å, 3 Mn at 2.17–2.47 Å
O ×1; neighbours 3 Li at 1.89–2.00 Å, 3 Mn at 1.99–2.21 Å
O ×1; neighbours 3 Li at 1.86–1.91 Å, 3 Mn at 2.09–2.18 Å
O ×1; neighbours 3 Li at 1.97–1.98 Å, 3 Mn at 2.00–2.27 Å
Volume 217.4 Å³ per formula unit, formation energy -1098 kcal/mol

---

LiMn7O12
Space group I4_1/acd (No. 142), 160 atoms in the conventional cell
Cell: a = 9.436 Å, c = 17.955 Å
Li ×8; neighbours 4 O at 1.87 Å
Mn ×16; neighbours 6 O at 1.84–2.29 Å
Mn ×16; neighbours 6 O at 1.86–1.97 Å
Mn ×16; neighbours 6 O at 1.93–2.20 Å
Mn ×8; neighbours 8 O at 1.95–2.63 Å
O ×32; neighbours 1 Li at 1.87 Å, 3 Mn at 1.91–2.20 Å
O ×32; neighbours 4 Mn at 1.84–2.63 Å
O ×32; neighbours 4 Mn at 1.95–2.29 Å
Volume 199.9 Å³ per formula unit, formation energy -912 kcal/mol

---

Li3Mn2O5
Space group C2 (No. 5), 40 atoms in the conventional cell
Cell: a = 15.188 Å, b = 2.890 Å, c = 8.038 Å, β = 105.12 °
Li ×4; neighbours 6 O at 1.94–2.32 Å
Li ×2; neighbours 6 O at 2.03–2.12 Å
Li ×4; neighbours 6 O at 2.01–2.31 Å
Li ×2; neighbours 6 O at 2.00–2.10 Å
Mn ×4; neighbours 6 O at 1.78–2.00 Å
Mn ×4; neighbours 6 O at 1.89–2.16 Å
O ×4; neighbours 2 Mn at 1.91 Å, 4 Li at 2.00–2.16 Å
O ×4; neighbours 3 Mn at 1.97 Å, 3 Li at 2.07–2.32 Å
O ×4; neighbours 3 Mn at 1.89–2.13 Å, 3 Li at 2.04–2.26 Å
O ×4; neighbours 1 Mn at 1.78 Å, 5 Li at 1.94–2.10 Å
O ×4; neighbours 3 Mn at 1.94–2.16 Å, 3 Li at 2.01–2.31 Å
Volume 85.1 Å³ per formula unit, formation energy -498 kcal/mol

---

Li3MnO3
Space group P321 (No. 150), 84 atoms in the conventional cell
Cell: a = 9.413 Å, c = 9.592 Å
Li ×6; neighbours 4 O at 1.91–1.97 Å
Li ×6; neighbours 4 O at 1.92–1.98 Å
Li ×6; neighbours 4 O at 1.84–2.02 Å
Li ×6; neighbours 4 O at 1.90–2.01 Å
Li ×6; neighbours 4 O at 1.90–2.01 Å
Li ×6; neighbours 4 O at 1.89–1.98 Å
Mn ×3; neighbours 6 O at 1.95–2.20 Å
Mn ×2; neighbours 6 O at 1.94 Å
Mn ×3; neighbours 6 O at 2.15–2.20 Å
Mn ×3; neighbours 6 O at 1.93–2.17 Å
Mn ×1; neighbours 6 O at 1.95 Å
O ×6; neighbours 4 Li at 1.84–2.02 Å, 2 Mn at 1.93–2.20 Å
O ×6; neighbours 4 Li at 1.90–1.98 Å, 2 Mn at 1.95–2.15 Å
O ×6; neighbours 4 Li at 1.92–2.01 Å, 2 Mn at 1.95–2.17 Å
O ×6; neighbours 4 Li at 1.91–2.00 Å, 2 Mn at 1.94–2.20 Å
O ×6; neighbours 4 Li at 1.89–2.01 Å, 2 Mn at 1.99–2.12 Å
O ×6; neighbours 4 Li at 1.90–1.98 Å, 2 Mn at 1.95–2.18 Å
Volume 61.3 Å³ per formula unit, formation energy -333 kcal/mol